Relaxed crystal structures (computed, machine-learned potential, ±6 kJ/mol per atom)

TiCuGa
Space group P6/mmm (No. 191), 6 atoms in the conventional cell
Cell: a = 4.267 Å, c = 5.477 Å
Ti ×2 at 0.0000 0.0000 0.2391; neighbours 2 Ti at 2.62–2.86 Å, 6 Cu at 2.79 Å, 6 Ga at 2.85 Å
Ga ×2 at 0.3333 0.6667 0.5000; neighbours 3 Ga at 2.46 Å, 2 Cu at 2.74 Å, 6 Ti at 2.85 Å
Cu ×2 at 0.6667 0.3333 0.0000; neighbours 3 Cu at 2.46 Å, 2 Ga at 2.74 Å, 6 Ti at 2.79 Å
Volume 43.2 Å³ per formula unit, formation energy -60 kJ/mol

---

Tm2CuGa
Space group Fm-3m (No. 225), 16 atoms in the conventional cell
Cell: a = 6.909 Å
Tm ×8 at 0.7500 0.7500 0.7500; neighbours 4 Ga at 2.99 Å, 4 Cu at 2.99 Å, 6 Tm at 3.45 Å
Ga ×4 at 0.0000 0.0000 0.5000; neighbours 8 Tm at 2.99 Å
Cu ×4 at 0.0000 0.0000 0.0000; neighbours 8 Tm at 2.99 Å
Volume 82.4 Å³ per formula unit, formation energy -186 kJ/mol
Same arrangement of atoms: LiMg2Zn, Eu2ZnTl, Pr2AgZn, Dy2AgTl

---

UCu3Ga2
Space group P6/mmm (No. 191), 6 atoms in the conventional cell
Cell: a = 5.286 Å, c = 3.945 Å
U ×1 at 0.0000 0.0000 0.0000; neighbours 6 Ga at 3.05 Å, 12 Cu at 3.30 Å, 2 U at 3.94 Å
Ga ×2 at 0.3333 0.6667 0.0000; neighbours 6 Cu at 2.49 Å, 3 U at 3.05 Å
Cu ×3 at 0.5000 0.0000 0.5000; neighbours 4 Ga at 2.49 Å, 4 Cu at 2.64 Å, 4 U at 3.30 Å
Volume 95.4 Å³ per formula unit, formation energy -81 kJ/mol
Same arrangement of atoms: LaPt3Al2, UCu3Al2, ThNi3Al2

---

U2Cu3Ga5
Space group P4mm (No. 99), 10 atoms in the conventional cell
Cell: a = 4.092 Å, c = 10.265 Å
U ×1 at 0.0000 0.0000 0.9998; neighbours 12 Ga at 3.07–3.35 Å, 6 Cu at 3.16–3.97 Å, 4 U at 4.09 Å
U ×1 at 0.5000 0.5000 0.5068; neighbours 9 Cu at 3.10–3.79 Å, 8 Ga at 3.22–3.27 Å, 4 U at 4.09 Å
Ga ×2 at 0.0000 0.5000 0.2582; neighbours 2 Cu at 2.43 Å, 6 Ga at 2.61–2.89 Å, 4 U at 3.27–3.35 Å
Ga ×2 at 0.5000 0.0000 0.7494; neighbours 4 Cu at 2.42–2.46 Å, 4 Ga at 2.89 Å, 4 U at 3.22–3.28 Å
Ga ×1 at 0.5000 0.5000 0.1006; neighbours 1 Cu at 2.31 Å, 4 Ga at 2.61 Å, 4 U at 3.07 Å
Cu ×1 at 0.0000 0.0000 0.6155; neighbours 1 Cu at 2.35 Å, 4 Ga at 2.46 Å, 5 U at 3.10–3.94 Å
Cu ×1 at 0.0000 0.0000 0.3863; neighbours 1 Cu at 2.35 Å, 4 Ga at 2.43 Å, 5 U at 3.15–3.97 Å
Cu ×1 at 0.5000 0.5000 0.8756; neighbours 5 Ga at 2.31–2.42 Å, 5 U at 3.16–3.79 Å
Volume 171.9 Å³ per formula unit, formation energy -284 kJ/mol

---

UCu6Ga2
Space group R3m (No. 160), 54 atoms in the conventional cell
Cell: a = 8.647 Å, c = 12.329 Å
U ×3 at 0.3333 0.6667 0.0078; neighbours 15 Cu at 3.02–3.32 Å, 4 Ga at 3.33–3.40 Å, 1 U at 3.81 Å
U ×3 at 0.3333 0.6667 0.3164; neighbours 15 Cu at 3.03–3.35 Å, 3 Ga at 3.27 Å, 1 U at 3.81 Å
Ga ×9 at 0.0228 0.5114 0.5032; neighbours 8 Cu at 2.43–2.57 Å, 1 Ga at 2.93 Å, 2 U at 3.27–3.40 Å
Ga ×3 at 0.3333 0.6667 0.7375; neighbours 9 Cu at 2.74–2.81 Å, 3 Ga at 2.93 Å, 1 U at 3.33 Å
Cu ×18 at 0.9995 0.6978 0.0030; neighbours 3 Ga at 2.43–2.74 Å, 6 Cu at 2.55–2.62 Å, 2 U at 3.03 Å
Cu ×9 at 0.1639 0.8361 0.1820; neighbours 6 Cu at 2.49–2.57 Å, 3 Ga at 2.57–2.81 Å, 3 U at 3.03–3.32 Å
Cu ×9 at 0.4939 0.5061 0.1559; neighbours 2 Ga at 2.47 Å, 6 Cu at 2.49–2.60 Å, 3 U at 3.02–3.35 Å
Volume 133.1 Å³ per formula unit, formation energy -63 kJ/mol

---

U2CuGa3
Space group Pmm2 (No. 25), 6 atoms in the conventional cell
Cell: a = 3.272 Å, b = 4.484 Å, c = 7.757 Å
U ×1 at 0.0000 0.5000 0.0032; neighbours 2 Cu at 3.03 Å, 10 Ga at 3.07–3.12 Å, 8 U at 3.27–4.52 Å
U ×1 at 0.0000 0.0000 0.4977; neighbours 8 Ga at 3.01–3.08 Å, 4 Cu at 3.06 Å, 8 U at 3.27–4.52 Å
Ga ×1 at 0.5000 0.0000 0.8342; neighbours 3 Ga at 2.62 Å, 6 U at 3.07 Å
Ga ×1 at 0.5000 0.0000 0.1727; neighbours 2 Cu at 2.56 Å, 1 Ga at 2.63 Å, 6 U at 3.01–3.07 Å
Ga ×1 at 0.5000 0.5000 0.6602; neighbours 1 Cu at 2.55 Å, 2 Ga at 2.62 Å, 6 U at 3.05–3.12 Å
Cu ×1 at 0.5000 0.5000 0.3320; neighbours 3 Ga at 2.55 Å, 6 U at 3.03–3.06 Å, 2 Cu at 3.27 Å
Volume 113.8 Å³ per formula unit, formation energy -172 kJ/mol

---

W2Cu3Ga8
Space group I-43d (No. 220), 104 atoms in the conventional cell
Cell: a = 11.891 Å
Ga ×16 at 0.8562 0.6438 0.3562; neighbours 2 W at 2.56–2.59 Å, 3 Cu at 2.62 Å, 3 Ga at 2.72 Å
Ga ×48 at 0.8802 0.8856 0.1219; neighbours 3 Cu at 2.56–2.68 Å, 2 W at 2.60 Å, 5 Ga at 2.72–3.04 Å
Cu ×24 at 0.0000 0.7500 0.4843; neighbours 8 Ga at 2.56–2.68 Å, 2 W at 2.75 Å
W ×16 at 0.9805 0.4805 0.0195; neighbours 8 Ga at 2.56–2.60 Å, 3 Cu at 2.75 Å
Volume 210.2 Å³ per formula unit, formation energy -189 kJ/mol

---

Y2CuGa
Space group Fm-3m (No. 225), 16 atoms in the conventional cell
Cell: a = 7.038 Å
Y ×8 at 0.2500 0.7500 0.7500; neighbours 4 Cu at 3.05 Å, 4 Ga at 3.05 Å, 6 Y at 3.52 Å
Ga ×4 at 0.0000 0.0000 0.0000; neighbours 8 Y at 3.05 Å
Cu ×4 at 0.0000 0.5000 0.0000; neighbours 8 Y at 3.05 Å
Volume 87.1 Å³ per formula unit, formation energy -180 kJ/mol
Same arrangement of atoms: Sm2IrCd, Sc2AgAl, Gd2HgTl, Ho2ZnGa

---

Relaxed crystal structures (±0.05 eV/atom)

YbCuGa3
Space group I-4m2 (No. 119), 10 atoms in the conventional cell
Cell: a = 4.070 Å, c = 10.736 Å
Yb ×2 at 0.5000 0.5000 0.5000; neighbours 12 Ga at 3.13–3.37 Å, 4 Cu at 3.37 Å, 4 Yb at 4.07 Å
Ga ×4 at 0.5000 0.5000 0.1138; neighbours 3 Ga at 2.44–2.51 Å, 2 Cu at 2.51 Å, 4 Yb at 3.13 Å
Ga ×2 at 0.0000 0.5000 0.2500; neighbours 4 Ga at 2.51 Å, 4 Cu at 2.88 Å, 4 Yb at 3.37 Å
Cu ×2 at 0.5000 0.0000 0.2500; neighbours 8 Ga at 2.51–2.88 Å, 4 Yb at 3.37 Å
Volume 88.9 Å³ per formula unit, formation energy −0.440 eV/atom
Same arrangement of atoms: CeCuAl3, CeZnGa3, YAgAl3, CePtGa3

ZrCuGa
Space group P-3m1 (No. 164), 6 atoms in the conventional cell
Cell: a = 4.198 Å, c = 6.531 Å
Zr ×2 at 0.0000 0.0000 0.2306; neighbours 6 Cu at 2.77–2.95 Å, 6 Ga at 2.85–3.16 Å, 8 Zr at 3.01–4.20 Å
Ga ×2 at 0.6667 0.3333 0.5413; neighbours 3 Ga at 2.48 Å, 1 Cu at 2.82 Å, 6 Zr at 2.85–3.16 Å
Cu ×2 at 0.3333 0.6667 0.0268; neighbours 3 Cu at 2.45 Å, 6 Zr at 2.77–2.95 Å, 1 Ga at 2.82 Å
Volume 49.9 Å³ per formula unit, formation energy −0.338 eV/atom
Same arrangement of atoms: SmAgSn, HoCdIn, NdAgSn, NdAgPb

ZrCuGa
Space group P6_3mc (No. 186), 6 atoms in the conventional cell
Cell: a = 4.177 Å, c = 6.522 Å
Zr ×2 at 0.0000 0.0000 0.0096; neighbours 6 Cu at 2.74–3.11 Å, 6 Ga at 2.83–3.00 Å, 8 Zr at 3.26–4.18 Å
Ga ×2 at 0.6667 0.3333 0.2824; neighbours 4 Cu at 2.46–2.78 Å, 6 Zr at 2.83–3.00 Å
Cu ×2 at 0.6667 0.3333 0.7080; neighbours 4 Ga at 2.46–2.78 Å, 6 Zr at 2.74–3.11 Å
Volume 49.3 Å³ per formula unit, formation energy −0.518 eV/atom
Same arrangement of atoms: HoAuGe, SmCdTl, DyAuGe, CeAgSn

Zr2CuGa3
Space group Cm (No. 8), 12 atoms in the conventional cell
Cell: a = 9.873 Å, b = 4.132 Å, c = 6.533 Å, β = 131.25 °
Zr ×2 at 0.0390 0.5000 0.7965; neighbours 9 Ga at 2.84–3.15 Å, 3 Cu at 3.02–3.05 Å, 6 Zr at 3.29–4.13 Å
Zr ×2 at 0.9573 0.5000 0.2102; neighbours 9 Ga at 2.87–3.25 Å, 3 Cu at 2.88–2.95 Å, 6 Zr at 3.29–4.13 Å
Ga ×2 at 0.8505 0.0000 0.3836; neighbours 1 Cu at 2.42 Å, 3 Ga at 2.50–2.85 Å, 6 Zr at 2.87–3.25 Å
Ga ×2 at 0.3259 0.5000 0.7947; neighbours 2 Cu at 2.38 Å, 2 Ga at 2.53–2.85 Å, 6 Zr at 2.84–3.08 Å
Ga ×2 at 0.6604 0.5000 0.2026; neighbours 3 Ga at 2.50–2.53 Å, 1 Cu at 2.64 Å, 6 Zr at 2.90–3.15 Å
Cu ×2 at 0.1670 0.0000 0.6124; neighbours 4 Ga at 2.38–2.64 Å, 6 Zr at 2.88–3.05 Å
Volume 100.2 Å³ per formula unit, formation energy −0.606 eV/atom

GdCu2Ge2
Space group I4/mmm (No. 139), 10 atoms in the conventional cell
Cell: a = 4.045 Å, c = 10.215 Å
Gd ×2 at 0.0000 0.0000 0.0000; neighbours 10 Ge at 3.11–3.88 Å, 8 Cu at 3.26 Å, 4 Gd at 4.05 Å
Cu ×4 at 0.0000 0.5000 0.2500; neighbours 4 Ge at 2.42 Å, 4 Cu at 2.86 Å, 4 Gd at 3.26 Å
Ge ×4 at 0.5000 0.5000 0.1199; neighbours 4 Cu at 2.42 Å, 1 Ge at 2.45 Å, 5 Gd at 3.11–3.88 Å
Volume 83.6 Å³ per formula unit, formation energy −0.600 eV/atom
Same arrangement of atoms: YbCo2Ge2, PrNi2P2, GdPt2Si2, BaAg2Sn2

GdCuGe
Space group P6_3mc (No. 186), 6 atoms in the conventional cell
Cell: a = 4.239 Å, c = 7.386 Å
Gd ×2 at 0.0000 0.0000 0.9969; neighbours 6 Cu at 2.98–3.16 Å, 6 Ge at 2.98–3.15 Å, 8 Gd at 3.69–4.24 Å
Cu ×2 at 0.6667 0.3333 0.7674; neighbours 3 Ge at 2.46 Å, 6 Gd at 2.98–3.16 Å
Ge ×2 at 0.3333 0.6667 0.7278; neighbours 3 Cu at 2.46 Å, 6 Gd at 2.98–3.15 Å
Volume 57.5 Å³ per formula unit, formation energy −0.767 eV/atom
Same arrangement of atoms: NdAuGe, CePdSb, SmZnGa, CeAgGe